# Relaxed crystal structures (computed, from a machine-learned potential, ±0.05 eV per atom)

### VH26C12O4
Space group P2_1 (No. 4), 86 atoms in the conventional cell
Cell: a = 9.057 Å, b = 10.586 Å, c = 9.447 Å, β = 118.59 °
V ×2 at 0.7380 0.8538 0.5013; neighbours 4 O at 1.60–1.76 Å
H ×2 at 0.9755 0.8773 0.9511; neighbours 1 C at 1.09 Å
H ×2 at 0.5369 0.8782 0.0564; neighbours 1 C at 1.09 Å
H ×2 at 0.9769 0.6402 0.9407; neighbours 1 C at 1.09 Å
H ×2 at 0.5433 0.6408 0.0624; neighbours 1 C at 1.09 Å
H ×2 at 0.2637 0.0498 0.5345; neighbours 1 C at 1.08 Å
H ×2 at 0.7881 0.5570 0.8218; neighbours 1 C at 1.09 Å
H ×2 at 0.4650 0.5573 0.1744; neighbours 1 C at 1.09 Å
H ×2 at 0.8227 0.6292 0.0048; neighbours 1 C at 1.09 Å
H ×2 at 0.3236 0.6333 0.9916; neighbours 1 C at 1.09 Å
H ×2 at 0.7847 0.9614 0.8422; neighbours 1 C at 1.09 Å
H ×2 at 0.4513 0.9623 0.1622; neighbours 1 C at 1.09 Å
H ×2 at 0.5137 0.8431 0.6757; neighbours 1 C at 1.09 Å
H ×2 at 0.3392 0.8441 0.3216; neighbours 1 C at 1.09 Å
H ×2 at 0.5162 0.6757 0.6651; neighbours 1 C at 1.09 Å
H ×2 at 0.3472 0.6766 0.3293; neighbours 1 C at 1.09 Å
H ×2 at 0.1068 0.1767 0.6603; neighbours 1 C at 1.09 Å
H ×2 at 0.9448 0.1777 0.3416; neighbours 1 C at 1.09 Å
H ×2 at 0.9208 0.1126 0.6501; neighbours 1 C at 1.09 Å
H ×2 at 0.7697 0.1098 0.3495; neighbours 1 C at 1.09 Å
H ×2 at 0.5416 0.7511 0.8429; neighbours 1 C at 1.09 Å
H ×2 at 0.2002 0.7548 0.1511; neighbours 1 C at 1.09 Å
H ×2 at 0.8227 0.8755 0.0175; neighbours 1 C at 1.09 Å
H ×2 at 0.3168 0.8784 0.9839; neighbours 1 C at 1.09 Å
H ×2 at 0.1154 0.0318 0.7581; neighbours 1 C at 1.09 Å
H ×2 at 0.8607 0.0321 0.2428; neighbours 1 C at 1.09 Å
H ×2 at 0.1698 0.8924 0.4462; neighbours 1 C at 1.08 Å
C ×2 at 0.1644 0.9809 0.5005; neighbours 2 H at 1.08 Å, 1 C at 1.49 Å
C ×2 at 0.0393 0.0895 0.6523; neighbours 3 H at 1.09 Å, 1 C at 1.52 Å
C ×2 at 0.8874 0.0892 0.3485; neighbours 3 H at 1.09 Å, 1 C at 1.53 Å
C ×2 at 0.5711 0.7572 0.7439; neighbours 3 H at 1.09 Å, 1 C at 1.52 Å
C ×2 at 0.3275 0.7587 0.2524; neighbours 3 H at 1.09 Å, 1 C at 1.52 Å
C ×2 at 0.8421 0.6388 0.9000; neighbours 3 H at 1.09 Å, 1 C at 1.52 Å
C ×2 at 0.4460 0.6402 0.0991; neighbours 3 H at 1.09 Å, 1 C at 1.52 Å
C ×2 at 0.0053 0.0161 0.5009; neighbours 1 O at 1.44 Å, 3 C at 1.49–1.53 Å
C ×2 at 0.8408 0.8757 0.9112; neighbours 3 H at 1.09 Å, 1 C at 1.52 Å
C ×2 at 0.4392 0.8771 0.0926; neighbours 3 H at 1.09 Å, 1 C at 1.52 Å
C ×2 at 0.7606 0.7594 0.8083; neighbours 1 O at 1.43 Å, 3 C at 1.52 Å
C ×2 at 0.4563 0.7599 0.1924; neighbours 1 O at 1.43 Å, 3 C at 1.52 Å
O ×2 at 0.7937 0.7616 0.6745; neighbours 1 C at 1.43 Å, 1 V at 1.76 Å
O ×2 at 0.6209 0.7594 0.3295; neighbours 1 C at 1.43 Å, 1 V at 1.76 Å
O ×2 at 0.9242 0.8993 0.5002; neighbours 1 C at 1.44 Å, 1 V at 1.76 Å
O ×2 at 0.6315 0.9743 0.5004; neighbours 1 V at 1.60 Å
Volume 397.7 Å³ per formula unit, formation energy -15.92 eV per formula unit

### YH2C4O9
Space group P2/c (No. 13), 32 atoms in the conventional cell
Cell: a = 7.904 Å, b = 6.130 Å, c = 11.763 Å, β = 129.10 °
Y ×2 at 0.5000 0.1238 0.2500; neighbours 9 O at 2.28–2.55 Å
H ×4 at 0.4616 0.5907 0.1705; neighbours 1 O at 0.97 Å
C ×4 at 0.5532 0.1115 0.0087; neighbours 2 O at 1.24–1.26 Å, 1 C at 1.55 Å
C ×4 at 0.9897 0.1236 0.9411; neighbours 2 O at 1.20 Å
O ×4 at 0.5854 0.2382 0.1028; neighbours 1 C at 1.24 Å, 1 Y at 2.33 Å
O ×4 at 0.1477 0.2376 0.0211; neighbours 1 C at 1.20 Å, 1 Y at 2.46 Å
O ×4 at 0.5991 0.1445 0.9251; neighbours 1 C at 1.26 Å, 1 Y at 2.35 Å
O ×4 at 0.8243 0.0981 0.8179; neighbours 1 C at 1.20 Å, 1 Y at 2.55 Å
O ×2 at 0.5000 0.4963 0.2500; neighbours 2 H at 0.97 Å, 1 Y at 2.28 Å
Volume 221.2 Å³ per formula unit, formation energy -25.45 eV per formula unit

### Zn3H14C10O13
Space group P2_1/c (No. 14), 160 atoms in the conventional cell
Cell: a = 11.214 Å, b = 9.751 Å, c = 18.270 Å, β = 126.65 °
Zn ×4 at 0.8754 0.9216 0.6323; neighbours 6 O at 2.04–2.12 Å
Zn ×4 at 0.0697 0.1084 0.8105; neighbours 6 O at 2.02–2.14 Å
Zn ×2 at 0.0000 0.0000 0.5000; neighbours 6 O at 2.08–2.11 Å
Zn ×2 at 0.5000 0.0000 0.5000; neighbours 6 O at 2.07–2.11 Å
H ×4 at 0.0231 0.7392 0.8743; neighbours 1 C at 1.09 Å
H ×4 at 0.2986 0.0594 0.7697; neighbours 1 C at 1.10 Å
H ×4 at 0.9993 0.5982 0.5510; neighbours 1 C at 1.09 Å
H ×4 at 0.7517 0.2082 0.7361; neighbours 1 C at 1.10 Å
H ×4 at 0.7393 0.1650 0.4230; neighbours 1 C at 1.09 Å
H ×4 at 0.5014 0.7050 0.5156; neighbours 1 C at 1.09 Å
H ×4 at 0.3447 0.3929 0.7725; neighbours 1 C at 1.09 Å
H ×4 at 0.2304 0.3091 0.6644; neighbours 1 C at 1.09 Å
H ×4 at 0.5535 0.3958 0.7656; neighbours 1 C at 1.09 Å
H ×4 at 0.4739 0.2345 0.7135; neighbours 1 C at 1.09 Å
H ×4 at 0.5015 0.4196 0.6140; neighbours 1 C at 1.09 Å
H ×4 at 0.3296 0.3352 0.5624; neighbours 1 C at 1.09 Å
H ×4 at 0.2452 0.5676 0.5424; neighbours 1 C at 1.09 Å
H ×4 at 0.4150 0.6213 0.6452; neighbours 1 C at 1.10 Å
C ×4 at 0.3201 0.3834 0.7053; neighbours 2 H at 1.09 Å, 1 O at 1.44 Å, 1 C at 1.52 Å
C ×4 at 0.4542 0.3447 0.7083; neighbours 2 H at 1.09 Å, 2 C at 1.52 Å
C ×4 at 0.4092 0.4037 0.6178; neighbours 2 H at 1.09 Å, 2 C at 1.52 Å
C ×4 at 0.3342 0.5375 0.6122; neighbours 2 H at 1.09 Å, 1 O at 1.44 Å, 1 C at 1.52 Å
C ×4 at 0.0097 0.8251 0.8314; neighbours 1 H at 1.09 Å, 2 O at 1.24–1.27 Å
C ×4 at 0.1914 0.0269 0.7078; neighbours 1 H at 1.10 Å, 2 O at 1.24–1.27 Å
C ×4 at 0.9832 0.7080 0.5548; neighbours 1 H at 1.09 Å, 2 O at 1.24–1.28 Å
C ×4 at 0.7293 0.1365 0.6831; neighbours 1 H at 1.10 Å, 2 O at 1.24–1.27 Å
C ×4 at 0.7268 0.1011 0.4672; neighbours 1 H at 1.09 Å, 2 O at 1.23–1.28 Å
C ×4 at 0.6214 0.7218 0.5601; neighbours 1 H at 1.09 Å, 2 O at 1.24–1.28 Å
O ×4 at 0.2726 0.5149 0.6613; neighbours 2 C at 1.44 Å
O ×4 at 0.9408 0.8007 0.7469; neighbours 1 C at 1.27 Å, 2 Zn at 2.12 Å
O ×4 at 0.0628 0.9374 0.8698; neighbours 1 C at 1.24 Å, 1 Zn at 2.02 Å
O ×4 at 0.0881 0.0083 0.7164; neighbours 1 C at 1.27 Å, 2 Zn at 2.09 Å
O ×4 at 0.1810 0.0116 0.6370; neighbours 1 C at 1.24 Å, 1 Zn at 2.08 Å
O ×4 at 0.9561 0.7426 0.6110; neighbours 1 C at 1.28 Å, 2 Zn at 2.09–2.11 Å
O ×4 at 0.9938 0.7877 0.5060; neighbours 1 C at 1.24 Å, 1 Zn at 2.08 Å
O ×4 at 0.8432 0.0815 0.6954; neighbours 1 C at 1.27 Å, 2 Zn at 2.09–2.14 Å
O ×4 at 0.5983 0.1165 0.6175; neighbours 1 C at 1.24 Å, 1 Zn at 2.07 Å
O ×4 at 0.8382 0.0249 0.5234; neighbours 1 C at 1.28 Å, 2 Zn at 2.04–2.11 Å
O ×4 at 0.6101 0.1097 0.4596; neighbours 1 C at 1.23 Å, 1 Zn at 2.07 Å
O ×4 at 0.6638 0.8451 0.5649; neighbours 1 C at 1.28 Å, 2 Zn at 2.05–2.11 Å
O ×4 at 0.7030 0.6213 0.6008; neighbours 1 C at 1.24 Å, 1 Zn at 2.05 Å
Volume 400.7 Å³ per formula unit, formation energy -35.37 eV per formula unit

### Zn3H12C9O13
Space group P2_1/c (No. 14), 148 atoms in the conventional cell
Cell: a = 11.235 Å, b = 9.748 Å, c = 18.252 Å, β = 126.58 °
Zn ×4 at 0.3748 0.9268 0.1312; neighbours 6 O at 2.04–2.13 Å
Zn ×4 at 0.5666 0.1141 0.3083; neighbours 6 O at 2.03–2.13 Å
Zn ×2 at 0.5000 0.0000 0.0000; neighbours 6 O at 2.07–2.12 Å
Zn ×2 at 0.0000 0.0000 0.0000; neighbours 6 O at 2.07–2.10 Å
H ×4 at 0.5142 0.7478 0.3741; neighbours 1 C at 1.09 Å
H ×4 at 0.7990 0.0545 0.2704; neighbours 1 C at 1.10 Å
H ×4 at 0.4884 0.6012 0.0476; neighbours 1 C at 1.09 Å
H ×4 at 0.2526 0.2286 0.2268; neighbours 1 C at 1.09 Å
H ×4 at 0.2387 0.1745 0.9238; neighbours 1 C at 1.09 Å
H ×4 at 0.0054 0.7053 0.0122; neighbours 1 C at 1.09 Å
H ×4 at 0.9430 0.5918 0.1078; neighbours 1 C at 1.09 Å
H ×4 at 0.9684 0.4095 0.1218; neighbours 1 C at 1.09 Å
H ×4 at 0.7960 0.4810 0.0327; neighbours 1 C at 1.09 Å
H ×4 at 0.8084 0.3849 0.2505; neighbours 1 C at 1.09 Å
H ×4 at 0.7889 0.2877 0.1605; neighbours 1 C at 1.09 Å
H ×4 at 0.9661 0.3368 0.2554; neighbours 1 C at 1.09 Å
C ×4 at 0.8390 0.4992 0.1623; neighbours 1 O at 1.22 Å, 2 C at 1.50 Å
C ×4 at 0.8921 0.4942 0.1036; neighbours 3 H at 1.09 Å, 1 C at 1.51 Å
C ×4 at 0.8504 0.3695 0.2106; neighbours 3 H at 1.09 Å, 1 C at 1.50 Å
C ×4 at 0.5039 0.8323 0.3311; neighbours 1 H at 1.09 Å, 2 O at 1.25–1.27 Å
C ×4 at 0.6914 0.0242 0.2082; neighbours 1 H at 1.10 Å, 2 O at 1.24–1.27 Å
C ×4 at 0.4766 0.7115 0.0524; neighbours 1 H at 1.09 Å, 2 O at 1.24–1.28 Å
C ×4 at 0.2293 0.1479 0.1783; neighbours 1 H at 1.09 Å, 2 O at 1.24–1.28 Å
C ×4 at 0.2261 0.1069 0.9667; neighbours 1 H at 1.09 Å, 2 O at 1.24–1.28 Å
C ×4 at 0.1246 0.7237 0.0586; neighbours 1 H at 1.09 Å, 2 O at 1.24–1.28 Å
O ×4 at 0.7861 0.6042 0.1680; neighbours 1 C at 1.22 Å
O ×4 at 0.4389 0.8064 0.2472; neighbours 1 C at 1.27 Å, 2 Zn at 2.11–2.13 Å
O ×4 at 0.5562 0.9452 0.3689; neighbours 1 C at 1.25 Å, 1 Zn at 2.03 Å
O ×4 at 0.5868 0.0119 0.2160; neighbours 1 C at 1.27 Å, 2 Zn at 2.08 Å
O ×4 at 0.6816 0.0051 0.1378; neighbours 1 C at 1.24 Å, 1 Zn at 2.09 Å
O ×4 at 0.4582 0.7480 0.1123; neighbours 1 C at 1.28 Å, 2 Zn at 2.09 Å
O ×4 at 0.4813 0.7893 0.0006; neighbours 1 C at 1.24 Å, 1 Zn at 2.07 Å
O ×4 at 0.3425 0.0878 0.1930; neighbours 1 C at 1.28 Å, 2 Zn at 2.09–2.13 Å
O ×4 at 0.0984 0.1234 0.1148; neighbours 1 C at 1.24 Å, 1 Zn at 2.07 Å
O ×4 at 0.3378 0.0307 0.0226; neighbours 1 C at 1.28 Å, 2 Zn at 2.04–2.12 Å
O ×4 at 0.1086 0.1113 0.9583; neighbours 1 C at 1.24 Å, 1 Zn at 2.09 Å
O ×4 at 0.1654 0.8479 0.0646; neighbours 1 C at 1.28 Å, 2 Zn at 2.05–2.10 Å
O ×4 at 0.2069 0.6240 0.1002; neighbours 1 C at 1.24 Å, 1 Zn at 2.05 Å
Volume 401.3 Å³ per formula unit, formation energy -35.29 eV per formula unit

### Zn7H10C2O16
Space group C2/c (No. 15), 140 atoms in the conventional cell
Cell: a = 14.968 Å, b = 5.389 Å, c = 15.928 Å, β = 94.88 °
Zn ×8 at 0.6983 0.2716 0.6858; neighbours 6 O at 2.05–2.34 Å
Zn ×8 at 0.7802 0.2544 0.9093; neighbours 6 O at 2.06–2.22 Å
Zn ×8 at 0.8617 0.2455 0.5379; neighbours 4 O at 1.95–2.00 Å
Zn ×4 at 0.0000 0.7909 0.7500; neighbours 4 O at 1.89–1.97 Å
H ×8 at 0.5837 0.5000 0.5734; neighbours 1 O at 0.97 Å
H ×8 at 0.6218 0.1761 0.9517; neighbours 1 O at 0.97 Å
H ×8 at 0.6634 0.0480 0.8141; neighbours 1 O at 0.97 Å
H ×8 at 0.8324 0.0343 0.6674; neighbours 1 O at 0.99 Å
H ×8 at 0.8983 0.1355 0.7827; neighbours 1 O at 0.97 Å
C ×8 at 0.5227 0.9172 0.6258; neighbours 3 O at 1.28 Å
O ×8 at 0.5330 0.0743 0.8474; neighbours 1 C at 1.29 Å, 1 Zn at 1.97 Å
O ×8 at 0.6070 0.4761 0.7451; neighbours 1 H at 0.97 Å, 2 Zn at 1.89–2.05 Å
O ×8 at 0.6435 0.4327 0.5689; neighbours 1 H at 0.97 Å, 3 Zn at 1.95–2.15 Å
O ×8 at 0.7232 0.0859 0.7991; neighbours 1 H at 0.97 Å, 3 Zn at 2.06–2.09 Å
O ×8 at 0.7893 0.0808 0.6191; neighbours 1 H at 0.99 Å, 3 Zn at 1.97–2.07 Å
O ×8 at 0.8247 0.4061 0.0242; neighbours 1 H at 0.97 Å, 3 Zn at 1.96–2.15 Å
O ×8 at 0.8935 0.4283 0.8492; neighbours 1 C at 1.28 Å, 2 Zn at 2.22–2.34 Å
O ×8 at 0.9929 0.2450 0.5750; neighbours 1 C at 1.29 Å, 1 Zn at 2.00 Å
Volume 320.0 Å³ per formula unit, formation energy -52.42 eV per formula unit

### ZnH2C2O4
Space group P2_1 (No. 4), 108 atoms in the conventional cell
Cell: a = 7.613 Å, b = 13.527 Å, c = 12.468 Å, β = 101.30 °
Zn ×2 at 0.5008 0.0121 0.8980; neighbours 6 O at 2.05–2.13 Å
Zn ×2 at 0.1974 0.1172 0.0016; neighbours 6 O at 2.03–2.15 Å
Zn ×2 at 0.9089 0.9950 0.0750; neighbours 6 O at 2.02–2.22 Å
Zn ×2 at 0.7292 0.7630 0.5738; neighbours 6 O at 2.06–2.11 Å
Zn ×2 at 0.3679 0.8758 0.4763; neighbours 6 O at 2.06–2.13 Å
Zn ×2 at 0.0148 0.7455 0.4152; neighbours 6 O at 2.02–2.13 Å
H ×2 at 0.3254 0.1367 0.7080; neighbours 1 C at 1.10 Å
H ×2 at 0.5232 0.1238 0.2052; neighbours 1 C at 1.10 Å
H ×2 at 0.7366 0.9200 0.7514; neighbours 1 C at 1.10 Å
H ×2 at 0.1231 0.8202 0.9556; neighbours 1 C at 1.10 Å
H ×2 at 0.5789 0.7986 0.9038; neighbours 1 C at 1.09 Å
H ×2 at 0.0450 0.1300 0.2906; neighbours 1 C at 1.10 Å
H ×2 at 0.8582 0.2122 0.8440; neighbours 1 C at 1.09 Å
H ×2 at 0.7422 0.9135 0.2945; neighbours 1 C at 1.09 Å
H ×2 at 0.9391 0.5218 0.4564; neighbours 1 C at 1.10 Å
H ×2 at 0.4568 0.5827 0.5085; neighbours 1 C at 1.09 Å
H ×2 at 0.2114 0.8822 0.7024; neighbours 1 C at 1.09 Å
H ×2 at 0.2414 0.9318 0.2321; neighbours 1 C at 1.09 Å
C ×2 at 0.2277 0.1407 0.7618; neighbours 1 H at 1.10 Å, 2 O at 1.24–1.27 Å
C ×2 at 0.5783 0.0891 0.1394; neighbours 1 H at 1.10 Å, 2 O at 1.24–1.27 Å
C ×2 at 0.6016 0.9250 0.7009; neighbours 1 H at 1.10 Å, 2 O at 1.24–1.27 Å
C ×2 at 0.1964 0.8903 0.9580; neighbours 1 H at 1.10 Å, 2 O at 1.24–1.27 Å
C ×2 at 0.7007 0.8257 0.9572; neighbours 1 H at 1.09 Å, 2 O at 1.24–1.28 Å
C ×2 at 0.1501 0.1409 0.2431; neighbours 1 H at 1.10 Å, 2 O at 1.25 Å
C ×2 at 0.8051 0.1512 0.8855; neighbours 1 H at 1.09 Å, 2 O at 1.24–1.27 Å
C ×2 at 0.6849 0.8874 0.3634; neighbours 1 H at 1.09 Å, 2 O at 1.24–1.27 Å
C ×2 at 0.8475 0.5623 0.4983; neighbours 1 H at 1.10 Å, 2 O at 1.24–1.27 Å
C ×2 at 0.3792 0.6494 0.4824; neighbours 1 H at 1.09 Å, 2 O at 1.24–1.28 Å
C ×2 at 0.1104 0.8450 0.6411; neighbours 1 H at 1.09 Å, 2 O at 1.24–1.27 Å
C ×2 at 0.1298 0.8919 0.2559; neighbours 1 H at 1.09 Å, 2 O at 1.24–1.27 Å
O ×2 at 0.2736 0.0989 0.8543; neighbours 1 C at 1.27 Å, 2 Zn at 2.05–2.07 Å
O ×2 at 0.0826 0.1832 0.7317; neighbours 1 C at 1.24 Å, 1 Zn at 2.02 Å
O ×2 at 0.4711 0.0799 0.0479; neighbours 1 C at 1.27 Å, 2 Zn at 2.11–2.13 Å
O ×2 at 0.7376 0.0626 0.1599; neighbours 1 C at 1.24 Å, 1 Zn at 2.05 Å
O ×2 at 0.4787 0.9647 0.7374; neighbours 1 C at 1.24 Å, 1 Zn at 2.08 Å
O ×2 at 0.5831 0.8877 0.6058; neighbours 1 C at 1.27 Å, 2 Zn at 2.07–2.10 Å
O ×2 at 0.3309 0.8930 0.9151; neighbours 1 C at 1.24 Å, 1 Zn at 2.10 Å
O ×2 at 0.1361 0.9621 0.0050; neighbours 1 C at 1.27 Å, 2 Zn at 2.13–2.15 Å
O ×2 at 0.7133 0.9196 0.9682; neighbours 1 C at 1.28 Å, 2 Zn at 2.06–2.10 Å
O ×2 at 0.8166 0.7672 0.0028; neighbours 1 C at 1.24 Å, 1 Zn at 2.03 Å
O ×2 at 0.1259 0.0973 0.1518; neighbours 1 C at 1.26 Å, 2 Zn at 2.07–2.22 Å
O ×2 at 0.2827 0.1933 0.2811; neighbours 1 C at 1.25 Å, 1 Zn at 2.06 Å
O ×2 at 0.9162 0.1080 0.9600; neighbours 1 C at 1.27 Å, 2 Zn at 2.10 Å
O ×2 at 0.6445 0.1293 0.8566; neighbours 1 C at 1.24 Å, 1 Zn at 2.05 Å
O ×2 at 0.7817 0.8281 0.4292; neighbours 1 C at 1.27 Å, 2 Zn at 2.11–2.13 Å
O ×2 at 0.5336 0.9176 0.3712; neighbours 1 C at 1.24 Å, 1 Zn at 2.07 Å
O ×2 at 0.8737 0.6549 0.5081; neighbours 1 C at 1.27 Å, 2 Zn at 2.09–2.12 Å
O ×2 at 0.7281 0.5184 0.5343; neighbours 1 C at 1.24 Å, 1 Zn at 2.06 Å
O ×2 at 0.4674 0.7304 0.4920; neighbours 1 C at 1.28 Å, 2 Zn at 2.10 Å
O ×2 at 0.2161 0.6409 0.4466; neighbours 1 C at 1.24 Å, 1 Zn at 2.07 Å
O ×2 at 0.1553 0.8254 0.5502; neighbours 1 C at 1.27 Å, 2 Zn at 2.11–2.13 Å
O ×2 at 0.9631 0.8258 0.6647; neighbours 1 C at 1.24 Å, 1 Zn at 2.09 Å
O ×2 at 0.1687 0.8392 0.3415; neighbours 1 C at 1.27 Å, 2 Zn at 2.06–2.09 Å
O ×2 at 0.9761 0.8994 0.2003; neighbours 1 C at 1.24 Å, 1 Zn at 2.02 Å
Volume 104.9 Å³ per formula unit, formation energy -10.57 eV per formula unit